# Nb3Ge polymorphs (computed, ±7 meV/atom)

1) P4_2/n, 69.2 Å³ per formula unit, relative energy 0 meV/atom; a = 10.275 Å, c = 5.242 Å
   Nb: 11 to 12 Nb at 2.64–3.64 Å, 2 to 4 Ge at 2.60–2.86 Å
   Ge: 9 Nb at 2.60–2.86 Å

2) Pm-3n, 67.1 Å³ per formula unit, relative energy 50 meV/atom; a = 5.121 Å
   Nb: 10 Nb at 2.56–3.14 Å, 4 Ge at 2.86 Å
   Ge: 12 Nb at 2.86 Å

3) Pm, 69.6 Å³ per formula unit, relative energy 210 meV/atom; a = 7.637 Å, b = 5.338 Å, c = 7.809 Å, β = 119.1 °
   Nb: 10 to 12 Nb at 2.62–3.81 Å, 2 to 5 Ge at 2.60–3.16 Å
   Ge: 9 to 11 Nb at 2.60–3.16 Å

4) Pm-3m, 67.5 Å³ per formula unit, relative energy 130 meV/atom; a = 4.073 Å
   Nb: 14 Nb at 2.88–4.07 Å, 4 Ge at 2.88 Å
   Ge: 12 Nb at 2.88 Å

# Crystal structure (±0.05 eV/atom)

### Nb2Ni3Ge
Space group P6_3/mmc (No. 194), 12 atoms in the conventional cell
Cell: a = 4.871 Å, c = 7.746 Å
Nb ×4 at 0.6667 0.3333 0.9407; neighbours 9 Ni at 2.76–2.85 Å, 3 Ge at 2.85 Å, 4 Nb at 2.95 Å
Ni ×6 at 0.1710 0.3420 0.7500; neighbours 4 Ni at 2.37–2.50 Å, 2 Ge at 2.41 Å, 6 Nb at 2.76–2.85 Å
Ge ×2 at 0.0000 0.0000 0.0000; neighbours 6 Ni at 2.41 Å, 6 Nb at 2.85 Å
Volume 79.6 Å³ per formula unit, formation energy -0.400 eV/atom

# Nb5Ge3 polymorphs (±7 meV/atom)

A) I4/mcm, 131.7 Å³ per formula unit, energy above the lowest 12 meV/atom; a = 10.146 Å, c = 5.119 Å
   Nb (0.778, 0.924, 0.500): 6 Ge at 2.69–2.95 Å, 9 Nb at 2.90–3.37 Å
   Nb (0.500, 0.000, 0.250): 10 Nb at 2.56–3.19 Å, 4 Ge at 2.70 Å
   Ge (0.334, 0.834, 0.500): 10 Nb at 2.69–2.95 Å
   Ge (0.500, 0.500, 0.250): 2 Ge at 2.56 Å, 8 Nb at 2.70 Å

B) P6_3/mcm, 133.7 Å³ per formula unit, energy above the lowest 72 meV/atom; a = 7.646 Å, c = 5.284 Å
   Nb (0.753, 0.753, 0.250): 5 Ge at 2.63–2.87 Å, 10 Nb at 3.22–3.27 Å
   Nb (0.667, 0.333, 0.500): 8 Nb at 2.64–3.22 Å, 6 Ge at 2.70 Å
   Ge (0.000, 0.607, 0.250): 9 Nb at 2.63–2.87 Å

C) I4/mcm, 132.6 Å³ per formula unit, energy above the lowest 0 meV/atom; a = 6.655 Å, c = 11.977 Å
   Nb (0.000, 0.000, 0.000): 6 Ge at 2.59–2.99 Å, 8 Nb at 3.09 Å
   Nb (0.163, 0.663, 0.348): 5 Ge at 2.64–2.75 Å, 11 Nb at 2.86–3.64 Å
   Ge (0.500, 0.500, 0.250): 10 Nb at 2.75–2.99 Å
   Ge (0.365, 0.865, 0.500): 1 Ge at 2.54 Å, 8 Nb at 2.59–2.70 Å

# Crystal structures (±3 kJ/mol per atom)

Nb4GeS8
Space group P1 (No. 1), 13 atoms in the conventional cell
Cell: a = 3.301 Å, b = 3.301 Å, c = 26.134 Å, α = 86.38 °, β = 89.99 °, γ = 60.00 °
Nb ×1 at 0.5862 0.9801 0.5427; neighbours 6 S at 2.45–2.47 Å
Nb ×1 at 0.4144 0.3289 0.9971; neighbours 6 S at 2.46 Å
Nb ×1 at 0.6683 0.8254 0.7677; neighbours 6 S at 2.46 Å
Nb ×1 at 0.4857 0.1820 0.2220; neighbours 6 S at 2.45–2.47 Å
Ge ×1 at 0.2028 0.7466 0.3823; neighbours 2 S at 2.61 Å
S ×1 at 0.2328 0.6868 0.4824; neighbours 3 Nb at 2.47 Å, 1 Ge at 2.61 Å
S ×1 at 0.7278 0.7023 0.9371; neighbours 3 Nb at 2.46 Å
S ×1 at 0.0217 0.1185 0.8278; neighbours 3 Nb at 2.47 Å
S ×1 at 0.1723 0.8087 0.2823; neighbours 3 Nb at 2.47 Å, 1 Ge at 2.61 Å
S ×1 at 0.9817 0.1987 0.7078; neighbours 3 Nb at 2.46 Å
S ×1 at 0.1328 0.8879 0.1629; neighbours 3 Nb at 2.45 Å
S ×1 at 0.7675 0.6223 0.0570; neighbours 3 Nb at 2.46 Å
S ×1 at 0.2726 0.6074 0.6018; neighbours 3 Nb at 2.45 Å
Volume 246.0 Å³ per formula unit, formation energy -1319 kJ/mol

---

Sr2MgFeHfO6
Space group P1 (No. 1), 11 atoms in the conventional cell
Cell: a = 5.514 Å, b = 5.555 Å, c = 6.758 Å, α = 68.10 °, β = 79.13 °, γ = 86.08 °
Sr ×1 at 0.5351 0.1355 0.7089; neighbours 7 O at 2.37–3.18 Å
Sr ×1 at 0.4326 0.8465 0.3270; neighbours 6 O at 2.36–3.15 Å
Hf ×1 at 0.5114 0.4840 0.0260; neighbours 6 O at 1.98–2.23 Å
Mg ×1 at 0.0574 0.5554 0.9041; neighbours 5 O at 2.01–2.12 Å
Fe ×1 at 0.9971 0.0020 0.0140; neighbours 4 O at 1.95–2.00 Å
O ×1 at 0.3850 0.6778 0.7085; neighbours 1 Mg at 2.02 Å, 1 Hf at 2.23 Å, 3 Sr at 2.36–3.07 Å
O ×1 at 0.5403 0.2806 0.3306; neighbours 1 Hf at 1.98 Å, 3 Sr at 2.37–3.15 Å
O ×1 at 0.2114 0.7013 0.1027; neighbours 1 Fe at 1.95 Å, 1 Hf at 2.08 Å, 1 Mg at 2.12 Å, 2 Sr at 2.49–3.18 Å
O ×1 at 0.8105 0.3204 0.8812; neighbours 1 Fe at 1.98 Å, 1 Mg at 2.01 Å, 1 Hf at 2.09 Å, 1 Sr at 2.55 Å
O ×1 at 0.7597 0.7825 0.9646; neighbours 1 Fe at 2.00 Å, 1 Mg at 2.07 Å, 1 Hf at 2.09 Å, 2 Sr at 2.51–2.88 Å
O ×1 at 0.2594 0.2141 0.0324; neighbours 1 Fe at 1.98 Å, 1 Hf at 2.10 Å, 1 Mg at 2.11 Å, 2 Sr at 2.54–2.58 Å
Volume 188.6 Å³ per formula unit, formation energy -3003 kJ/mol

# Crystal structure (±0.05 eV per atom)

### NbFeGe
Space group P-62m (No. 189), 9 atoms in the conventional cell
Cell: a = 6.508 Å, c = 3.551 Å
Nb ×3 at 0.0000 0.4099 0.0000; neighbours 5 Ge at 2.65–2.67 Å, 6 Fe at 2.83–2.93 Å, 6 Nb at 3.41–3.55 Å
Fe ×3 at 0.0000 0.7491 0.5000; neighbours 4 Ge at 2.41–2.48 Å, 2 Fe at 2.83 Å, 6 Nb at 2.83–2.93 Å
Ge ×2 at 0.3333 0.6667 0.5000; neighbours 3 Fe at 2.48 Å, 6 Nb at 2.65 Å
Ge ×1 at 0.0000 0.0000 0.0000; neighbours 6 Fe at 2.41 Å, 3 Nb at 2.67 Å
Volume 43.4 Å³ per formula unit, formation energy -1.26 eV per formula unit
Same arrangement of atoms: TbCuIn, HoPtSn, HoCuIn, MgDyPd

# NbHO3 polymorphs (±3 kJ/mol)

a) P1, 56.6 Å³ per formula unit, relative energy 267.5 kJ/mol; a = 6.384 Å, b = 6.416 Å, c = 6.687 Å, α = 108.9 °, β = 108.4 °, γ = 104.3 °
   Nb: 5 to 7 O at 1.74–2.77 Å, 0 to 2 H at 1.78–1.97 Å
   H: 0 to 2 Nb at 1.78–1.97 Å, 0 to 1 O at 0.97 Å
   O: 2 Nb at 1.74–2.77 Å, 0 to 1 O at 1.47 Å, 0 to 1 H at 0.97 Å

b) P1, 55.4 Å³ per formula unit, relative energy 0.0 kJ/mol; a = 6.571 Å, b = 6.575 Å, c = 6.612 Å, α = 109.4 °, β = 109.3 °, γ = 109.1 °
   Nb: 6 O at 1.78–2.20 Å
   H: 1 O at 0.98 Å
   O: 2 Nb at 1.78–2.20 Å, 0 to 1 H at 0.98 Å

c) P1, 55.8 Å³ per formula unit, relative energy 2.9 kJ/mol; a = 6.589 Å, b = 6.627 Å, c = 6.631 Å, α = 108.6 °, β = 109.6 °, γ = 110.0 °
   Nb: 6 O at 1.78–2.20 Å
   H: 1 O at 0.98 Å
   O: 2 Nb at 1.78–2.20 Å, 0 to 1 H at 0.98 Å

# Nb–H compounds (±5 kJ/mol per atom of the compound)

compound,H per Nb,formation energy per Nb (kJ/mol),formation energy per H (kJ/mol)
NbH,1.00,-34,-34
NbH2,2.00,-72,-36

2 NbH + H2 -> 2 NbH2: -75 ± 30 kJ/mol, or -37 per H

# K2LiNb2C2P2O14 polymorphs (±4 kcal/mol)

A) P1, 338.4 Å³ per formula unit, energy above the lowest 0.0 kcal/mol; a = 5.083 Å, b = 6.476 Å, c = 10.304 Å, α = 90.6 °, β = 93.7 °, γ = 90.8 °
   K: 8 O at 2.53–3.52 Å
   Li: 4 O at 1.91–2.08 Å
   Nb: 6 O at 1.96–2.25 Å, 0 to 1 C at 2.52 Å
   P: 4 O at 1.51–1.57 Å
   C: 3 O at 1.24–1.32 Å, 0 to 1 Nb at 2.52 Å
   O: 0 to 1 C at 1.24–1.32 Å, 0 to 1 Li at 1.91–2.08 Å, 0 to 2 K at 2.53–3.52 Å, 0 to 1 Nb at 1.96–2.25 Å, 0 to 1 P at 1.51–1.57 Å

B) P1, 340.9 Å³ per formula unit, energy above the lowest 0.0 kcal/mol; a = 5.098 Å, b = 6.502 Å, c = 10.314 Å, α = 92.7 °, β = 93.3 °, γ = 90.4 °
   K: 8 O at 2.55–3.47 Å
   Li: 4 O at 1.90–2.10 Å
   Nb: 6 O at 1.95–2.25 Å, 0 to 1 C at 2.51 Å
   P: 4 O at 1.51–1.57 Å
   C: 3 O at 1.24–1.32 Å, 0 to 1 Nb at 2.51 Å
   O: 0 to 1 C at 1.24–1.32 Å, 0 to 1 Li at 1.90–2.10 Å, 0 to 2 K at 2.55–3.47 Å, 0 to 1 Nb at 1.95–2.25 Å, 0 to 1 P at 1.51–1.57 Å

# KMg6Nb polymorphs (±5 kJ/mol)

A) P4/mmm, 195.0 Å³ per formula unit, energy above the lowest 0.0 kJ/mol; a = 6.557 Å, c = 4.535 Å
   K (0.000, 0.000, 0.500): 12 Mg at 3.28–3.45 Å, 2 K at 4.53 Å
   Mg (0.500, 0.000, 0.500): 8 Mg at 3.26 Å, 2 Nb at 3.28 Å, 2 K at 3.28 Å
   Mg (0.281, 0.281, 0.000): 6 Mg at 2.87–3.26 Å, 2 Nb at 3.04 Å, 2 K at 3.45 Å
   Nb (0.500, 0.500, 0.500): 12 Mg at 3.04–3.28 Å
B) Cmmm, 194.9 Å³ per formula unit, energy above the lowest 0.0 kJ/mol; a = 9.251 Å, b = 9.274 Å, c = 4.543 Å
   K (0.500, 0.500, 0.000): 12 Mg at 3.27–3.45 Å, 2 K at 4.54 Å
   Mg (0.250, 0.750, 0.000): 8 Mg at 3.25 Å, 2 K at 3.27 Å, 2 Nb at 3.27 Å
   Mg (0.281, 0.000, 0.500): 6 Mg at 2.87–3.26 Å, 2 Nb at 3.05 Å, 2 K at 3.45 Å
   Mg (0.500, 0.781, 0.500): 6 Mg at 2.87–3.25 Å, 2 Nb at 3.05 Å, 2 K at 3.45 Å
   Nb (0.500, 0.000, 0.000): 12 Mg at 3.05–3.27 Å
C) P-6m2, 186.4 Å³ per formula unit, energy above the lowest 4.0 kJ/mol; a = 6.498 Å, c = 5.098 Å
   K (0.000, 0.000, 0.000): 12 Mg at 3.22–3.25 Å, 6 Nb at 4.54 Å
   Mg (0.512, 0.024, 0.000): 8 Mg at 3.02–3.48 Å, 2 Nb at 3.09 Å, 2 K at 3.25 Å
   Mg (0.175, 0.349, 0.500): 8 Mg at 3.09–3.41 Å, 2 K at 3.22 Å, 2 Nb at 3.25 Å
   Nb (0.667, 0.333, 0.500): 12 Mg at 3.09–3.25 Å, 6 K at 4.54 Å

# K4MgCu2Nb2S8 polymorphs (±7 meV/atom)

a) P1, 420.7 Å³ per formula unit, relative energy 0 meV/atom
   K: 8 S at 3.26–3.66 Å
   Mg: 4 S at 2.43 Å
   Nb: 4 S at 2.28–2.42 Å
   Cu: 4 S at 2.30–2.41 Å
   S: 1 Nb at 2.28–2.42 Å, 1 Cu at 2.30–2.41 Å, 4 K at 3.26–3.66 Å, 0 to 1 Mg at 2.43 Å
b) C2, 428.1 Å³ per formula unit, relative energy 50 meV/atom
   K: 8 S at 3.16–3.68 Å
   Mg: 4 S at 2.40–2.44 Å
   Nb: 4 S at 2.28–2.39 Å
   Cu: 4 S at 2.35–2.41 Å
   S: 1 Nb at 2.28–2.39 Å, 1 Cu at 2.35–2.41 Å, 4 K at 3.16–3.68 Å, 0 to 1 Mg at 2.40–2.44 Å